Lowest-energy products of mixtures of solids, 0 K (calculated, from a machine-learned potential)

ZrBr4 + Os: no products of lower energy found
3 ReS2 + 4 Rb2S ⟶ 3 RbS + Rb5Re3S7   -1.58 ± 0.5 eV

---

Reaction energies between solids at 0 K

ZrBr4 + HfSe2 -> ZrSe2 + HfBr4   -0.08 ± 0.2 eV
4 GdBr3 + 3 ZrO2 -> 2 Gd2O3 + 3 ZrBr4   8.01 ± 0.4 eV
6 CsBr + Lu2Se3 -> 3 Cs2Se + 2 LuBr3   7.93 ± 0.5 eV
Na2Se + SrTe -> Na2Te + SrSe   -0.25 ± 0.15 eV
3 MgTe + 2 AlCl3 -> 3 MgCl2 + Al2Te3   -1.65 ± 0.4 eV
3 SrTe + 2 LuBr3 -> 3 SrBr2 + Lu2Te3   -1.91 ± 0.4 eV
4 NdBr3 + Zr3N4 -> 4 NdN + 3 ZrBr4   12.37 ± 0.8 eV
CaBr2 + CdCl2 -> CaCl2 + CdBr2   -0.41 ± 0.04 eV